# Crystal structures (computed, from a machine-learned potential, ±0.03 eV/atom)

Na7Ca2SiGe2P5O24
Space group P1 (No. 1), 123 atoms in the conventional cell
Cell: a = 8.792 Å, b = 8.874 Å, c = 21.282 Å, α = 88.36 °, β = 87.86 °, γ = 60.78 °
Na: neighbours 5 to 9 O at 2.16–3.04 Å
Ca: neighbours 7 O at 2.13–3.12 Å
Si: neighbours 4 O at 1.57–1.71 Å
Ge: neighbours 5 to 6 O at 1.79–2.07 Å
P: neighbours 4 O at 1.48–1.62 Å
O: neighbours 0 to 1 P at 1.48–1.62 Å, 0 to 1 Ge at 1.79–2.07 Å, 0 to 4 Na at 2.16–3.04 Å, 0 to 1 Ca at 2.13–3.12 Å, 0 to 1 Si at 1.57–1.71 Å
Volume 482.7 Å³ per formula unit, formation energy -2.558 eV/atom

---

Na2Ca3GeS6O24
Space group P3 (No. 143), 108 atoms in the conventional cell
Cell: a = 8.378 Å, c = 23.717 Å
Na ×1 at 0.6667 0.3333 0.5153; neighbours 3 O at 2.41 Å
Na ×1 at 0.6667 0.3333 0.0022; neighbours 9 O at 2.54–2.97 Å
Na ×1 at 0.3333 0.6667 0.8420; neighbours 6 O at 2.31–2.69 Å
Na ×1 at 0.3333 0.6667 0.3386; neighbours 9 O at 2.49–3.00 Å
Na ×1 at 0.0000 0.0000 0.1856; neighbours 3 O at 2.44 Å
Na ×1 at 0.0000 0.0000 0.6559; neighbours 6 O at 2.28–2.98 Å
Ca ×1 at 0.6667 0.3333 0.6511; neighbours 6 O at 2.30–2.34 Å
Ca ×1 at 0.6667 0.3333 0.1447; neighbours 6 O at 2.23–2.36 Å
Ca ×1 at 0.3333 0.6667 0.6915; neighbours 6 O at 2.27–2.50 Å
Ca ×1 at 0.3333 0.6667 0.1830; neighbours 9 O at 2.38–3.14 Å
Ca ×1 at 0.3333 0.6667 0.9872; neighbours 6 O at 2.25–2.29 Å
Ca ×1 at 0.3333 0.6667 0.4866; neighbours 6 O at 2.27–2.39 Å
Ca ×1 at 0.0000 0.0000 0.5158; neighbours 9 O at 2.37–3.05 Å
Ca ×1 at 0.0000 0.0000 0.3206; neighbours 6 O at 2.25–2.37 Å
Ca ×1 at 0.0000 0.0000 0.7984; neighbours 6 O at 2.24–2.26 Å
Ge ×1 at 0.6667 0.3333 0.3416; neighbours 6 O at 1.84–1.89 Å
Ge ×1 at 0.6667 0.3333 0.8559; neighbours 6 O at 1.82–1.96 Å
Ge ×1 at 0.0000 0.0000 0.0045; neighbours 6 O at 1.84–1.90 Å
S ×3 at 0.9649 0.3479 0.2513; neighbours 4 O at 1.45–1.51 Å
S ×3 at 0.9553 0.5987 0.7628; neighbours 4 O at 1.43–1.55 Å
S ×3 at 0.6499 0.6816 0.5881; neighbours 4 O at 1.46 Å
S ×3 at 0.6633 0.9807 0.0718; neighbours 4 O at 1.45–1.53 Å
S ×3 at 0.2942 0.0234 0.9133; neighbours 4 O at 1.43–1.51 Å
S ×3 at 0.3268 0.3144 0.4082; neighbours 4 O at 1.45–1.53 Å
O ×3 at 0.8795 0.4046 0.2973; neighbours 1 S at 1.51 Å, 1 Ge at 1.89 Å
O ×3 at 0.8752 0.5081 0.8209; neighbours 1 S at 1.55 Å, 1 Ge at 1.82 Å
O ×3 at 0.5418 0.4378 0.7204; neighbours 1 S at 1.43 Å, 1 Ca at 2.34 Å
O ×3 at 0.4760 0.0893 0.1968; neighbours 1 S at 1.46 Å, 2 Ca at 2.23–3.14 Å
O ×3 at 0.5855 0.7305 0.6394; neighbours 1 S at 1.47 Å, 1 Ca at 2.27 Å
O ×3 at 0.5862 0.8731 0.1227; neighbours 1 S at 1.45 Å, 1 Ca at 2.42 Å
O ×3 at 0.0614 0.5864 0.0284; neighbours 1 S at 1.46 Å, 1 Ca at 2.25 Å, 1 Na at 2.97 Å
O ×3 at 0.1450 0.4092 0.5371; neighbours 1 S at 1.46 Å, 2 Ca at 2.27–3.05 Å
O ×3 at 0.2151 0.0857 0.9599; neighbours 1 S at 1.51 Å, 1 Ge at 1.90 Å
O ×3 at 0.2514 0.2054 0.4588; neighbours 1 S at 1.45 Å, 1 Ca at 2.37 Å
O ×3 at 0.7327 0.9225 0.3642; neighbours 1 S at 1.45 Å, 1 Ca at 2.25 Å, 1 Na at 3.00 Å
O ×3 at 0.8058 0.7904 0.8604; neighbours 1 S at 1.43 Å, 1 Ca at 2.24 Å
O ×3 at 0.7400 0.2063 0.3881; neighbours 1 S at 1.53 Å, 1 Ge at 1.84 Å
O ×3 at 0.6806 0.5081 0.9132; neighbours 1 S at 1.50 Å, 1 Ge at 1.96 Å, 1 Na at 2.54 Å
O ×3 at 0.5805 0.4812 0.5868; neighbours 1 S at 1.48 Å, 1 Ca at 2.30 Å, 1 Na at 2.41 Å
O ×3 at 0.7625 0.1790 0.0820; neighbours 1 S at 1.46 Å, 1 Ca at 2.36 Å, 1 Na at 2.63 Å
O ×3 at 0.3097 0.4633 0.7721; neighbours 1 S at 1.46 Å, 1 Na at 2.31 Å, 1 Ca at 2.50 Å
O ×3 at 0.2987 0.8365 0.2576; neighbours 1 S at 1.45 Å, 1 Ca at 2.38 Å, 1 Na at 2.49 Å
O ×3 at 0.2818 0.8495 0.9269; neighbours 1 S at 1.45 Å, 1 Ca at 2.29 Å, 1 Na at 2.69 Å
O ×3 at 0.4202 0.5122 0.4189; neighbours 1 S at 1.46 Å, 1 Ca at 2.39 Å, 1 Na at 2.60 Å
O ×3 at 0.0799 0.8767 0.0506; neighbours 1 S at 1.53 Å, 1 Ge at 1.84 Å
O ×3 at 0.9258 0.1470 0.5891; neighbours 1 S at 1.47 Å, 1 Na at 2.28 Å, 1 Ca at 2.39 Å
O ×3 at 0.9069 0.1520 0.2554; neighbours 1 S at 1.46 Å, 1 Ca at 2.37 Å, 1 Na at 2.44 Å
O ×3 at 0.8977 0.7327 0.7507; neighbours 1 S at 1.45 Å, 1 Ca at 2.26 Å, 1 Na at 2.98 Å
Volume 480.6 Å³ per formula unit, formation energy -2.094 eV/atom

---

Na2Ca5Ge3S12O48
Space group P1 (No. 1), 210 atoms in the conventional cell
Cell: a = 8.278 Å, b = 14.478 Å, c = 22.600 Å, α = 90.17 °, β = 90.21 °, γ = 91.17 °
Na: neighbours 5 to 7 O at 2.17–2.97 Å
Ca: neighbours 6 to 8 O at 2.20–3.07 Å
Ge: neighbours 5 to 6 O at 1.78–1.94 Å
S: neighbours 4 O at 1.42–1.57 Å
O: neighbours 1 S at 1.42–1.57 Å, 0 to 2 Ca at 2.20–3.07 Å, 0 to 1 Ge at 1.78–1.94 Å, 0 to 1 Na at 2.17–2.97 Å
Volume 902.7 Å³ per formula unit, formation energy -1.986 eV/atom